Relaxed crystal structure (calculated, ±0.7 kcal/mol per atom)

### CaLaCr2O6
Space group P1 (No. 1), 20 atoms in the conventional cell
Cell: a = 5.388 Å, b = 5.405 Å, c = 7.575 Å, α = 90.09 °, β = 90.01 °, γ = 90.59 °
Ca ×1 at 0.5077 0.5357 0.7502; neighbours 10 O at 2.37–3.04 Å
Ca ×1 at 0.0058 0.9653 0.2496; neighbours 10 O at 2.36–3.05 Å
La ×1 at 0.9965 0.0233 0.7499; neighbours 12 O at 2.41–3.09 Å
La ×1 at 0.4943 0.4758 0.2501; neighbours 12 O at 2.41–3.09 Å
Cr ×1 at 0.9995 0.4999 0.9997; neighbours 6 O at 1.89–1.94 Å
Cr ×1 at 0.9994 0.4991 0.5004; neighbours 6 O at 1.95–1.97 Å
Cr ×1 at 0.4997 0.9998 0.4994; neighbours 6 O at 1.90–1.94 Å
Cr ×1 at 0.4999 0.0006 0.0005; neighbours 6 O at 1.95–1.97 Å
O ×1 at 0.9408 0.5134 0.2455; neighbours 2 Cr at 1.89–1.96 Å, 2 La at 2.41–2.99 Å, 2 Ca at 2.46–2.99 Å
O ×1 at 0.4410 0.9870 0.7464; neighbours 2 Cr at 1.90–1.95 Å, 2 La at 2.41–3.00 Å, 2 Ca at 2.47–2.98 Å
O ×1 at 0.5698 0.0096 0.2542; neighbours 2 Cr at 1.90–1.96 Å, 2 Ca at 2.36–3.05 Å, 2 La at 2.56–2.91 Å
O ×1 at 0.0696 0.4901 0.7543; neighbours 2 Cr at 1.90–1.96 Å, 2 Ca at 2.37–3.04 Å, 2 La at 2.55–2.91 Å
O ×1 at 0.7810 0.7786 0.9686; neighbours 2 Cr at 1.94–1.96 Å, 2 La at 2.41–3.09 Å, 2 Ca at 2.57–2.64 Å
O ×1 at 0.7754 0.7797 0.5311; neighbours 2 Cr at 1.93–1.96 Å, 2 La at 2.42–3.08 Å, 2 Ca at 2.56–2.66 Å
O ×1 at 0.2817 0.7241 0.4688; neighbours 2 Cr at 1.90–1.95 Å, 2 La at 2.43–3.09 Å, 2 Ca at 2.59–2.66 Å
O ×1 at 0.2750 0.7172 0.0305; neighbours 2 Cr at 1.90–1.96 Å, 2 La at 2.43–3.09 Å, 2 Ca at 2.59–2.66 Å
O ×1 at 0.7202 0.2892 0.9640; neighbours 2 Cr at 1.90–1.97 Å, 1 Ca at 2.40 Å, 2 La at 2.64–2.69 Å
O ×1 at 0.7109 0.2807 0.5369; neighbours 2 Cr at 1.91–1.96 Å, 1 Ca at 2.40 Å, 2 La at 2.64–2.69 Å
O ×1 at 0.2185 0.2140 0.4626; neighbours 2 Cr at 1.94–1.97 Å, 1 Ca at 2.38 Å, 2 La at 2.60–2.69 Å
O ×1 at 0.2130 0.2170 0.0373; neighbours 2 Cr at 1.94–1.97 Å, 1 Ca at 2.38 Å, 2 La at 2.61–2.68 Å
Volume 110.3 Å³ per formula unit, formation energy -669 kcal/mol